Reaction energies between solids at 0 K (calculated, machine-learned potential)

4 BeO + TeO3 = Be4TeO7   -69 ± 30 kJ/mol
2 Tl2S + GeS2 = Tl4GeS4   -64 ± 20 kJ/mol

---

3 KCl + IrCl3 ⟶ K3IrCl6   -7 ± 1.7 kcal/mol
Zn3N2 + 2 Sr3N2 ⟶ 3 Sr2ZnN2   -81 ± 12 kcal/mol
2 MgCl2 + 3 KCl ⟶ K3Mg2Cl7   -4 ± 2 kcal/mol
2 V2O5 + Fe2O3 ⟶ Fe2V4O13   2 ± 7 kcal/mol

---

11 Al2O3 + Rb2O -> 2 RbAl11O17
Formation energies (kJ/mol): Al2O3 -1684.9; Rb2O -324.0; RbAl11O17 -9572.4.
ΔE = 2×(-9572.4) − 11×(-1684.9) − 1×(-324.0) ≈ -287 ± 60 kJ/mol

Re2O7 + 2 SO3 -> Re2S2O13
Formation energies (kJ/mol): Re2O7 -1287; SO3 -468; Re2S2O13 -2327.
ΔE = 1×(-2327) − 1×(-1287) − 2×(-468) = -104 ± 40 kJ/mol